# Relaxed crystal structure (computed, ±0.03 eV per atom)

Sc2SiGe2S5O24
Space group P1 (No. 1), 102 atoms in the conventional cell
Cell: a = 8.280 Å, b = 8.313 Å, c = 21.566 Å, α = 90.43 °, β = 90.05 °, γ = 119.52 °
Sc: neighbours 6 O at 1.88–2.19 Å
Si: neighbours 4 O at 1.59–1.64 Å
Ge: neighbours 5 to 6 O at 1.71–2.01 Å
S: neighbours 4 O at 1.44–1.50 Å
O: neighbours 0 to 1 S at 1.44–1.50 Å, 0 to 1 Sc at 1.88–2.19 Å, 0 to 1 Ge at 1.71–2.01 Å, 0 to 1 Si at 1.59–1.64 Å
Volume 430.5 Å³ per formula unit, formation energy -70.38 eV per formula unit

---

# Relaxed crystal structures

### Ge2SbO6
Space group P-1 (No. 2), 36 atoms in the conventional cell
Cell: a = 5.595 Å, b = 9.435 Å, c = 9.564 Å, α = 86.55 °, β = 85.84 °, γ = 77.07 °
Ge ×2 at 0.7438 0.9311 0.2923
Ge ×2 at 0.7248 0.0528 0.8657
Ge ×2 at 0.1640 0.5488 0.3169
Ge ×2 at 0.3272 0.4473 0.8475
Sb ×2 at 0.9692 0.7727 0.5855
Sb ×2 at 0.4983 0.2436 0.1470
O ×2 at 0.3838 0.6272 0.2273
O ×2 at 0.1055 0.3864 0.7654
O ×2 at 0.0627 0.9012 0.2609
O ×2 at 0.4223 0.1330 0.8271
O ×2 at 0.6788 0.6021 0.9745
O ×2 at 0.8530 0.4009 0.5105
O ×2 at 0.2518 0.8780 0.9734
O ×2 at 0.2848 0.1607 0.5480
O ×2 at 0.6195 0.1171 0.3067
O ×2 at 0.7605 0.8639 0.8631
O ×2 at 0.2505 0.3544 0.3075
O ×2 at 0.2743 0.6361 0.8144
Volume 122.6 Å³ per formula unit, formation energy -15.83 eV per formula unit

---

### Ge3Sb4O12
Space group I-43d (No. 220), 76 atoms in the conventional cell
Cell: a = 10.447 Å
Ge ×12 at 0.5000 0.2500 0.6250
Sb ×16 at 0.1534 0.6534 0.8466
O ×48 at 0.5711 0.3704 0.7164
Volume 285.1 Å³ per formula unit, formation energy -32.56 eV per formula unit